# Crystal structures (computed, ±0.05 eV per atom)

ScPtZn
Space group Cmcm (No. 63), 12 atoms in the conventional cell
Cell: a = 4.236 Å, b = 9.198 Å, c = 5.226 Å
Sc ×4 at 0.5000 0.2905 0.7500; neighbours 5 Pt at 2.76–2.83 Å, 6 Zn at 2.97–3.15 Å, 6 Sc at 3.44–4.24 Å
Zn ×4 at 0.5000 0.0000 0.0000; neighbours 2 Zn at 2.61 Å, 4 Pt at 2.65 Å, 6 Sc at 2.97–3.15 Å
Pt ×4 at 0.0000 0.0978 0.7500; neighbours 4 Zn at 2.65 Å, 5 Sc at 2.76–2.83 Å, 2 Pt at 3.17 Å
Volume 50.9 Å³ per formula unit, formation energy −2.80 eV per formula unit

ScPtZn2
Space group Fm-3m (No. 225), 16 atoms in the conventional cell
Cell: a = 6.242 Å
Sc ×4 at 0.5000 0.0000 0.0000; neighbours 8 Zn at 2.70 Å, 6 Pt at 3.12 Å
Zn ×8 at 0.7500 0.2500 0.2500; neighbours 4 Pt at 2.70 Å, 4 Sc at 2.70 Å
Pt ×4 at 0.5000 0.0000 0.5000; neighbours 8 Zn at 2.70 Å, 6 Sc at 3.12 Å
Volume 60.8 Å³ per formula unit, formation energy −2.70 eV per formula unit

ScZrPt2
Space group Pmm2 (No. 25), 4 atoms in the conventional cell
Cell: a = 2.978 Å, b = 4.734 Å, c = 4.997 Å
Zr ×1 at 0.0000 0.5000 0.3364; neighbours 8 Pt at 2.84–2.96 Å, 2 Zr at 2.98 Å, 4 Sc at 3.21–3.69 Å
Sc ×1 at 0.0000 0.0000 0.9028; neighbours 8 Pt at 2.76–3.06 Å, 2 Sc at 2.98 Å, 4 Zr at 3.21–3.69 Å
Pt ×1 at 0.5000 0.5000 0.8241; neighbours 4 Sc at 2.82 Å, 4 Zr at 2.86–2.96 Å, 4 Pt at 2.98–3.06 Å
Pt ×1 at 0.5000 0.0000 0.4367; neighbours 4 Sc at 2.76–3.06 Å, 4 Zr at 2.84 Å, 4 Pt at 2.98–3.06 Å
Volume 70.4 Å³ per formula unit, formation energy −4.27 eV per formula unit

Pt5Se4
Space group P2_1/c (No. 14), 18 atoms in the conventional cell
Cell: a = 6.555 Å, b = 4.617 Å, c = 11.052 Å, β = 101.72 °
Pt ×4 at 0.1678 0.3324 0.9972; neighbours 3 Se at 2.43–2.48 Å
Pt ×4 at 0.2776 0.6617 0.8263; neighbours 4 Se at 2.43–2.58 Å
Pt ×2 at 0.5000 0.0000 0.0000; neighbours 2 Se at 2.43 Å
Se ×4 at 0.5898 0.3643 0.8615; neighbours 4 Pt at 2.43–2.58 Å
Se ×4 at 0.9852 0.9590 0.8553; neighbours 4 Pt at 2.43–2.54 Å
Volume 163.8 Å³ per formula unit, formation energy −2.56 eV per formula unit

PtSe2
Space group P-3m1 (No. 164), 3 atoms in the conventional cell
Cell: a = 3.701 Å, c = 5.196 Å
Pt ×1 at 0.0000 0.0000 0.0000; neighbours 6 Se at 2.50 Å
Se ×2 at 0.6667 0.3333 0.7503; neighbours 3 Pt at 2.50 Å
Volume 61.6 Å³ per formula unit, formation energy −1.18 eV per formula unit

PtSiSe
Space group Pca2_1 (No. 29), 12 atoms in the conventional cell
Cell: a = 5.895 Å, b = 5.988 Å, c = 5.852 Å
Si ×4 at 0.3855 0.3761 0.6151; neighbours 1 Se at 2.37 Å, 3 Pt at 2.37 Å
Pt ×4 at 0.9843 0.7326 0.9951; neighbours 3 Si at 2.37 Å, 3 Se at 2.55–2.58 Å
Se ×4 at 0.6152 0.1389 0.3888; neighbours 1 Si at 2.37 Å, 3 Pt at 2.55–2.58 Å
Volume 51.6 Å³ per formula unit, formation energy −2.08 eV per formula unit